## PaAu2E (Fm-3m), E = Al, In and Tl (calculated, from a machine-learned potential, ±0.07 eV per atom)

{"compound": "PaAu2Al", "a (Å)": "6.835", "volume per formula unit (Å³)": "79.8", "E–Au distance (Å)": "2.96", "energy of formation (eV per formula unit)": "-1.64"}
{"compound": "PaAu2In", "a (Å)": "6.944", "volume per formula unit (Å³)": "83.7", "E–Au distance (Å)": "3.01", "energy of formation (eV per formula unit)": "-1.86"}
{"compound": "PaAu2Tl", "a (Å)": "6.991", "volume per formula unit (Å³)": "85.4", "E–Au distance (Å)": "3.03", "energy of formation (eV per formula unit)": "-1.23"}

---

## Pd5RP (P4/mmm), R = Zn, Cd and Hg (±0.05 eV/atom)

compound: Pd5ZnP, Pd5CdP, Pd5HgP
a (Å): 3.866, 3.904, 3.911
c (Å): 6.742, 6.910, 6.936
formation energy from the elements (eV/atom): -0.524, -0.494, -0.439